Relaxed crystal structures (computed, ±0.05 eV/atom)

### SrCuBi
Space group P6_3/mmc (No. 194), 6 atoms in the conventional cell
Cell: a = 4.611 Å, c = 8.720 Å
Sr ×2 at 0.0000 0.0000 0.5000
Cu ×2 at 0.3333 0.6667 0.7500
Bi ×2 at 0.3333 0.6667 0.2500
Volume 80.3 Å³ per formula unit, formation energy -0.690 eV/atom
Same arrangement of atoms: PrPdP, LaNiSb, EuZnGe, SrAgP

### Mg3C
Space group I4mm (No. 107), 8 atoms in the conventional cell
Cell: a = 4.138 Å, c = 10.522 Å
Mg ×4 at 0.5000 0.0000 0.7027
Mg ×2 at 0.0000 0.0000 0.9505
C ×2 at 0.5000 0.5000 0.6490
Volume 90.1 Å³ per formula unit, formation energy 0.390 eV/atom

HoMoO5
Space group P2_1/c (No. 14), 28 atoms in the conventional cell
Cell: a = 5.278 Å, b = 12.316 Å, c = 6.806 Å, β = 117.43 °
Ho ×4; neighbours 8 O at 2.25–2.38 Å
Mo ×4; neighbours 5 O at 1.72–2.60 Å
O ×4; neighbours 1 O at 1.53 Å, 2 Ho at 2.25 Å, 1 Mo at 2.60 Å
O ×4; neighbours 1 Mo at 1.81 Å, 2 Ho at 2.31–2.38 Å
O ×4; neighbours 1 Mo at 1.84 Å, 2 Ho at 2.34 Å
O ×4; neighbours 1 Mo at 1.74 Å, 1 Ho at 2.29 Å
O ×4; neighbours 1 Mo at 1.72 Å, 1 Ho at 2.38 Å
Volume 98.2 Å³ per formula unit, formation energy −2.589 eV/atom

---

CeSe2
Space group Pbca (No. 61), 24 atoms in the conventional cell
Cell: a = 6.714 Å, b = 13.192 Å, c = 7.203 Å
Ce ×8; neighbours 7 Se at 2.81–2.96 Å
Se ×8; neighbours 3 Ce at 2.81–2.92 Å
Se ×8; neighbours 4 Ce at 2.87–2.96 Å
Volume 79.7 Å³ per formula unit, formation energy −1.707 eV/atom

---

LiDyP4O12
Space group C2/c (No. 15), 72 atoms in the conventional cell
Cell: a = 16.177 Å, b = 6.982 Å, c = 9.533 Å, β = 126.01 °
Li ×4; neighbours 4 O at 1.95–1.97 Å
Dy ×4; neighbours 8 O at 2.29–2.50 Å
P ×8; neighbours 4 O at 1.48–1.60 Å
P ×8; neighbours 4 O at 1.48–1.59 Å
O ×8; neighbours 1 P at 1.48 Å, 1 Dy at 2.29 Å
O ×8; neighbours 1 P at 1.48 Å, 1 Li at 1.95 Å, 1 Dy at 2.40 Å
O ×8; neighbours 1 P at 1.48 Å, 1 Dy at 2.35 Å
O ×8; neighbours 1 P at 1.49 Å, 1 Li at 1.97 Å, 1 Dy at 2.50 Å
O ×8; neighbours 2 P at 1.58 Å
O ×8; neighbours 2 P at 1.58 Å
Volume 217.7 Å³ per formula unit, formation energy −2.794 eV/atom

---

NaHoO2
Space group I4_1/amd (No. 141), 16 atoms in the conventional cell
Cell: a = 4.574 Å, c = 10.190 Å
Na ×4; neighbours 6 O at 2.30–2.83 Å
Ho ×4; neighbours 6 O at 2.27–2.30 Å
O ×8; neighbours 3 Ho at 2.27–2.30 Å, 3 Na at 2.30–2.83 Å
Volume 53.3 Å³ per formula unit, formation energy −3.115 eV/atom
Same arrangement of atoms: LiCrO2, NaTmO2, LiFeO2

---

PrNiGa
Space group Pnma (No. 62), 12 atoms in the conventional cell
Cell: a = 7.384 Å, b = 4.516 Å, c = 6.758 Å
Pr ×4; neighbours 6 Ni at 2.92–3.66 Å, 7 Ga at 3.10–4.05 Å, 8 Pr at 3.37–4.88 Å
Ga ×4; neighbours 4 Ni at 2.47–2.58 Å, 7 Pr at 3.10–4.05 Å
Ni ×4; neighbours 4 Ga at 2.47–2.58 Å, 6 Pr at 2.92–3.66 Å
Volume 56.3 Å³ per formula unit, formation energy −0.638 eV/atom

---

Cd5P3O13
Space group P6_3/m (No. 176), 42 atoms in the conventional cell
Cell: a = 9.420 Å, c = 6.507 Å
Cd ×4; neighbours 6 O at 2.30–2.36 Å
Cd ×6; neighbours 6 O at 2.20–2.41 Å
P ×6; neighbours 4 O at 1.53–1.56 Å
O ×6; neighbours 1 P at 1.53 Å, 2 Cd at 2.30 Å
O ×12; neighbours 1 P at 1.54 Å, 2 Cd at 2.20–2.41 Å
O ×6; neighbours 1 P at 1.56 Å, 3 Cd at 2.35 Å
O ×2; neighbours 3 Cd at 2.33 Å
Volume 250.0 Å³ per formula unit, formation energy −2.020 eV/atom